Relaxed crystal structures (calculated, from a machine-learned potential, ±0.05 eV per atom)

### CaCr2Al10
Space group P4/nmm (No. 129), 52 atoms in the conventional cell, origin choice 2
Cell: a = 12.858 Å, c = 5.140 Å
Ca ×2 at 0.7500 0.2500 0.0000; neighbours 16 Al at 3.17–3.59 Å, 4 Cr at 3.35 Å
Ca ×2 at 0.2500 0.2500 0.5185; neighbours 16 Al at 3.17–3.32 Å, 4 Cr at 3.61 Å
Al ×8 at 0.4243 0.9243 0.0000; neighbours 2 Cr at 2.73 Å, 7 Al at 2.75–2.92 Å, 1 Ca at 3.17 Å
Al ×8 at 0.8631 0.3631 0.5000; neighbours 2 Cr at 2.52 Å, 8 Al at 2.72–2.91 Å, 2 Ca at 3.29 Å
Al ×8 at 0.4891 0.2500 0.7501; neighbours 2 Cr at 2.55–2.61 Å, 8 Al at 2.63–2.81 Å, 2 Ca at 3.30–3.59 Å
Al ×8 at 0.3589 0.3589 0.0358; neighbours 7 Al at 2.59–2.92 Å, 2 Cr at 2.65 Å, 2 Ca at 3.17–3.32 Å
Al ×8 at 0.4244 0.4244 0.4828; neighbours 6 Al at 2.59–2.85 Å, 2 Cr at 2.76 Å, 1 Ca at 3.18 Å
Cr ×8 at 0.9900 0.2500 0.2559; neighbours 10 Al at 2.52–2.76 Å, 2 Ca at 3.35–3.61 Å
Volume 212.5 Å³ per formula unit, formation energy −2.32 eV per formula unit

---

### CaCr2Al20
Space group Fd-3m (No. 227), 184 atoms in the conventional cell, origin choice 2
Cell: a = 14.399 Å
Ca ×8 at 0.8750 0.3750 0.8750; neighbours 16 Al at 3.12–3.19 Å
Al ×48 at 0.8750 0.3750 0.2370; neighbours 2 Cr at 2.55 Å, 10 Al at 2.69–2.82 Å
Al ×96 at 0.6743 0.3086 0.8086; neighbours 8 Al at 2.69–2.90 Å, 1 Cr at 2.78 Å, 1 Ca at 3.19 Å
Al ×16 at 0.0000 0.2500 0.7500; neighbours 2 Ca at 3.12 Å
Cr ×16 at 0.0000 0.7500 0.7500; neighbours 12 Al at 2.55–2.78 Å
Volume 373.2 Å³ per formula unit, formation energy −2.80 eV per formula unit

---

### Ca3Y9Al18CrSiO48
Space group P1 (No. 1), 80 atoms in the conventional cell
Cell: a = 10.355 Å, b = 10.364 Å, c = 10.368 Å, α = 109.36 °, β = 109.29 °, γ = 109.57 °
Ca: neighbours 8 O at 2.29–2.67 Å
Y: neighbours 8 O at 2.27–2.56 Å
Al: neighbours 4 to 6 O at 1.72–2.01 Å
Cr: neighbours 6 O at 1.72–2.00 Å
Si: neighbours 4 O at 1.63–1.65 Å
O: neighbours 1 to 2 Al at 1.72–2.01 Å, 0 to 2 Y at 2.27–2.56 Å, 0 to 2 Ca at 2.29–2.67 Å, 0 to 1 Cr at 1.72–2.00 Å, 0 to 1 Si at 1.63–1.65 Å
Volume 858.6 Å³ per formula unit, formation energy −286.30 eV per formula unit